# Relaxed crystal structure (computed, ±3 kJ/mol per atom)

Na2Ca2Hf2SiS5O24
Space group P1 (No. 1), 108 atoms in the conventional cell
Cell: a = 8.662 Å, b = 8.715 Å, c = 23.110 Å, α = 88.17 °, β = 89.17 °, γ = 61.07 °
Na: neighbours 5 to 7 O at 2.18–2.93 Å
Ca: neighbours 6 to 7 O at 2.15–2.71 Å
Hf: neighbours 6 O at 1.90–2.22 Å
Si: neighbours 4 O at 1.57–1.68 Å
S: neighbours 4 O at 1.43–1.53 Å
O: neighbours 0 to 1 Si at 1.57–1.68 Å, 0 to 2 Ca at 2.15–2.71 Å, 0 to 1 Na at 2.18–2.93 Å, 0 to 1 S at 1.43–1.53 Å, 0 to 1 Hf at 1.90–2.22 Å
Volume 508.7 Å³ per formula unit, formation energy -8462 kJ/mol

---

# Relaxed crystal structure (±0.03 eV per atom)

Na3YTiSiP2O12
Space group Cc (No. 9), 240 atoms in the conventional cell
Cell: a = 15.524 Å, b = 8.871 Å, c = 22.090 Å, β = 91.56 °
Na ×4 at 0.0137 0.9878 0.5037; neighbours 7 O at 2.20–3.04 Å
Na ×4 at 0.2409 0.8606 0.8083; neighbours 5 O at 2.36–2.57 Å
Na ×4 at 0.1771 0.4730 0.1761; neighbours 6 O at 2.34–2.78 Å
Na ×4 at 0.4946 0.1838 0.2505; neighbours 8 O at 2.23–2.92 Å
Na ×4 at 0.3242 0.7266 0.2423; neighbours 7 O at 2.35–2.76 Å
Na ×4 at 0.3500 0.6409 0.5843; neighbours 7 O at 2.29–2.92 Å
Na ×4 at 0.1578 0.2097 0.5802; neighbours 6 O at 2.34–2.56 Å
Na ×4 at 0.3464 0.6381 0.9260; neighbours 8 O at 2.34–2.90 Å
Na ×4 at 0.1684 0.1005 0.9154; neighbours 7 O at 2.31–2.51 Å
Y ×4 at 0.0022 0.0419 0.3518; neighbours 6 O at 2.13–2.34 Å
Y ×4 at 0.3278 0.9707 0.6654; neighbours 7 O at 2.12–3.02 Å
Y ×4 at 0.1661 0.4466 0.0298; neighbours 7 O at 2.15–2.48 Å
Ti ×4 at 0.0043 0.9542 0.6591; neighbours 5 O at 1.80–2.04 Å
Ti ×4 at 0.3496 0.9549 0.9788; neighbours 6 O at 1.84–2.59 Å
Ti ×4 at 0.1665 0.5471 0.3233; neighbours 6 O at 1.80–2.13 Å
Si ×4 at 0.1457 0.8811 0.2538; neighbours 4 O at 1.60–1.65 Å
Si ×4 at 0.3434 0.3156 0.5873; neighbours 4 O at 1.59–1.68 Å
Si ×4 at 0.3115 0.3157 0.9297; neighbours 4 O at 1.58–1.71 Å
P ×4 at 0.3510 0.3951 0.2520; neighbours 4 O at 1.52–1.56 Å
P ×4 at 0.0088 0.3390 0.2457; neighbours 4 O at 1.51–1.59 Å
P ×4 at 0.1768 0.8734 0.5748; neighbours 4 O at 1.51–1.55 Å
P ×4 at 0.4882 0.8595 0.5747; neighbours 4 O at 1.50–1.58 Å
P ×4 at 0.0156 0.3423 0.9109; neighbours 4 O at 1.49–1.56 Å
P ×4 at 0.1696 0.7562 0.9271; neighbours 4 O at 1.50–1.56 Å
O ×4 at 0.4146 0.3724 0.3049; neighbours 1 P at 1.52 Å, 1 Y at 2.26 Å, 2 Na at 2.42–2.90 Å
O ×4 at 0.4740 0.7362 0.2939; neighbours 1 P at 1.51 Å, 1 Y at 2.18 Å, 1 Na at 2.56 Å
O ×4 at 0.1269 0.9647 0.3163; neighbours 1 Si at 1.60 Å, 1 Y at 2.22 Å, 2 Na at 2.34–2.36 Å
O ×4 at 0.0604 0.0983 0.7080; neighbours 1 Si at 1.65 Å, 1 Ti at 1.87 Å, 1 Na at 2.39 Å
O ×4 at 0.0246 0.7686 0.6894; neighbours 1 P at 1.59 Å, 1 Ti at 1.80 Å
O ×4 at 0.3943 0.5090 0.7023; neighbours 1 P at 1.56 Å, 1 Ti at 2.04 Å, 2 Na at 2.53–2.92 Å
O ×4 at 0.2087 0.7349 0.6106; neighbours 1 P at 1.54 Å, 2 Na at 2.40–2.43 Å, 2 Y at 2.48–3.02 Å
O ×4 at 0.3474 0.1993 0.6420; neighbours 1 Si at 1.59 Å, 1 Y at 2.12 Å, 1 Na at 2.35 Å
O ×4 at 0.4310 0.8309 0.6292; neighbours 1 P at 1.54 Å, 1 Y at 2.19 Å, 2 Na at 2.31–2.84 Å
O ×4 at 0.4307 0.0438 0.0293; neighbours 1 P at 1.58 Å, 1 Ti at 1.84 Å
O ×4 at 0.3492 0.7708 0.0212; neighbours 1 Si at 1.65 Å, 1 Ti at 1.88 Å, 1 Na at 2.41 Å
O ×4 at 0.2525 0.0152 0.0690; neighbours 1 P at 1.54 Å, 1 Y at 2.40 Å, 1 Na at 2.50 Å, 1 Ti at 2.59 Å
O ×4 at 0.0673 0.4179 0.9598; neighbours 1 P at 1.49 Å, 1 Y at 2.16 Å
O ×4 at 0.1711 0.6721 0.9861; neighbours 1 P at 1.50 Å, 1 Y at 2.22 Å, 1 Na at 2.34 Å
O ×4 at 0.2887 0.4015 0.9904; neighbours 1 Si at 1.59 Å, 1 Y at 2.15 Å, 2 Na at 2.29–2.70 Å
O ×4 at 0.2290 0.6549 0.3779; neighbours 1 Si at 1.71 Å, 1 Ti at 1.80 Å, 1 Na at 2.51 Å
O ×4 at 0.1786 0.3515 0.3717; neighbours 1 P at 1.56 Å, 1 Ti at 2.04 Å, 2 Na at 2.55–2.84 Å
O ×4 at 0.0510 0.6070 0.3489; neighbours 1 P at 1.55 Å, 1 Ti at 1.97 Å, 1 Na at 2.42 Å
O ×4 at 0.3938 0.6052 0.4031; neighbours 1 Si at 1.58 Å, 1 Y at 2.13 Å, 2 Na at 2.34–3.04 Å
O ×4 at 0.0909 0.1420 0.4209; neighbours 1 P at 1.52 Å, 1 Y at 2.22 Å, 2 Na at 2.47–2.60 Å
O ×4 at 0.0150 0.8304 0.4145; neighbours 1 P at 1.53 Å, 1 Y at 2.34 Å, 3 Na at 2.41–2.65 Å
O ×4 at 0.1059 0.9595 0.6090; neighbours 1 P at 1.55 Å, 1 Ti at 1.95 Å, 2 Na at 2.45–2.71 Å
O ×4 at 0.4317 0.4250 0.5913; neighbours 1 Si at 1.68 Å, 1 Ti at 1.87 Å, 2 Na at 2.30–2.41 Å
O ×4 at 0.0105 0.2102 0.5477; neighbours 1 P at 1.50 Å, 3 Na at 2.20–2.71 Å
O ×4 at 0.2335 0.0542 0.7279; neighbours 1 Si at 1.60 Å, 1 Y at 2.17 Å, 2 Na at 2.42–2.47 Å
O ×4 at 0.4416 0.0437 0.7289; neighbours 1 P at 1.51 Å, 2 Na at 2.23–2.76 Å, 1 Y at 2.32 Å
O ×4 at 0.3230 0.7588 0.7283; neighbours 1 P at 1.52 Å, 1 Y at 2.34 Å, 2 Na at 2.38–2.74 Å
O ×4 at 0.4196 0.8923 0.9147; neighbours 1 P at 1.56 Å, 1 Ti at 1.89 Å, 1 Na at 2.54 Å
O ×4 at 0.2501 0.8608 0.9247; neighbours 1 P at 1.56 Å, 1 Ti at 2.10 Å, 3 Na at 2.48–2.57 Å
O ×4 at 0.3120 0.1349 0.9412; neighbours 1 Si at 1.62 Å, 1 Ti at 1.88 Å, 1 Na at 2.31 Å
O ×4 at 0.0685 0.5501 0.0938; neighbours 1 P at 1.53 Å, 1 Y at 2.29 Å, 2 Na at 2.54–2.56 Å
O ×4 at 0.2586 0.5804 0.0934; neighbours 1 Si at 1.61 Å, 1 Y at 2.31 Å, 3 Na at 2.43 Å
O ×4 at 0.1402 0.1779 0.0142; neighbours 1 P at 1.51 Å, 2 Na at 2.34–2.46 Å, 1 Y at 2.44 Å
O ×4 at 0.2710 0.4841 0.2718; neighbours 1 P at 1.55 Å, 1 Ti at 2.08 Å, 2 Na at 2.40–2.54 Å
O ×4 at 0.0966 0.4085 0.2603; neighbours 1 P at 1.52 Å, 1 Ti at 2.13 Å, 2 Na at 2.34–2.92 Å
O ×4 at 0.1552 0.6970 0.2623; neighbours 1 Si at 1.65 Å, 1 Ti at 1.90 Å, 3 Na at 2.50–2.78 Å
Volume 253.4 Å³ per formula unit, formation energy -58.42 eV per formula unit